# Zn3G2O7 (Cmc2_1), G = Ti, Cr, Mn and Co (computed, machine-learned potential, ±0.03 eV/atom)

compound: Zn3Ti2O7, Zn3Cr2O7, Zn3Mn2O7, Zn3Co2O7
a (Å): 18.037, 18.191, 17.746, 17.865
b (Å): 5.152, 5.070, 5.024, 4.983
c (Å): 5.221, 5.032, 5.110, 5.000
volume per formula unit (Å³): 121.3, 116.0, 113.9, 111.3
G–O distance (Å): 1.87, 1.85, 1.87, 1.85
formation energy from the elements (eV/atom): −2.505, −1.844, −1.790, −1.293


# Zn3E2O7 (Cmc2_1), E = Cr, Mo and W (±0.7 kcal/mol per atom)

- Zn3Cr2O7: a 18.191 Å, b 5.070 Å, c 5.032 Å, volume per formula unit 116.0 Å³, E–O distance 1.85 Å, formation energy from the elements -510 kcal/mol
- Zn3Mo2O7: a 18.748 Å, b 5.240 Å, c 5.221 Å, volume per formula unit 128.2 Å³, E–O distance 1.97 Å, formation energy from the elements -491 kcal/mol
- Zn3W2O7: a 18.739 Å, b 5.262 Å, c 5.237 Å, volume per formula unit 129.1 Å³, E–O distance 1.99 Å, formation energy from the elements -478 kcal/mol


# ZnJ2S4 (Fd-3m), J = Sc, Ti, V, Mn and Fe (±0.03 eV/atom)

| compound | a (Å) | volume per formula unit (Å³) | formation energy from the elements (eV/atom) |
| --- | --- | --- | --- |
| ZnSc2S4 | 10.461 | 143.1 | -1.886 |
| ZnTi2S4 | 10.107 | 129.1 | -1.380 |
| ZnV2S4 | 10.039 | 126.4 | -1.047 |
| ZnMn2S4 | 10.095 | 128.6 | -0.849 |
| ZnFe2S4 | 9.685 | 113.5 | -0.546 |


# ZnT2O4 (Fd-3m), T = Sc, Ti, V and Cr (±0.7 kcal/mol per atom)

compound: ZnSc2O4, ZnTi2O4, ZnV2O4, ZnCr2O4
a (Å): 8.715, 8.466, 8.384, 8.307
volume per formula unit (Å³): 82.7, 75.8, 73.7, 71.7
T–O distance (Å): 2.10, 2.04, 2.01, 1.99
formation energy (kcal/mol): -539, -446, -388, -369